# Crystal structure (computed, ±0.07 eV/atom)

U2IrSi3
Space group Pmm2 (No. 25), 6 atoms in the conventional cell
Cell: a = 3.811 Å, b = 4.132 Å, c = 7.006 Å
U ×1 at 0.5000 0.5000 0.9993
U ×1 at 0.5000 0.0000 0.5013
Si ×1 at 0.0000 0.0000 0.8323
Si ×1 at 0.0000 0.0000 0.1643
Si ×1 at 0.0000 0.5000 0.6701
Ir ×1 at 0.0000 0.5000 0.3328
Volume 110.3 Å³ per formula unit, formation energy −0.655 eV/atom